Crystal structures (computed, ±0.05 eV per atom)

### NiTiO6
Space group P1 (No. 1), 8 atoms in the conventional cell
Cell: a = 4.332 Å, b = 4.666 Å, c = 5.444 Å, α = 66.01 °, β = 66.96 °, γ = 67.84 °
Ti ×1 at 0.1837 0.0750 0.5704; neighbours 6 O at 1.76–2.47 Å
Ni ×1 at 0.3411 0.3477 0.9731; neighbours 6 O at 1.82–1.85 Å
O ×1 at 0.9523 0.5374 0.2037; neighbours 1 Ni at 1.82 Å, 1 Ti at 2.47 Å
O ×1 at 0.5281 0.3070 0.2406; neighbours 1 Ni at 1.84 Å, 1 Ti at 2.04 Å
O ×1 at 0.1653 0.0049 0.2392; neighbours 1 Ni at 1.85 Å, 1 Ti at 1.99 Å
O ×1 at 0.7411 0.0956 0.8056; neighbours 1 Ni at 1.82 Å, 1 Ti at 1.83 Å
O ×1 at 0.4651 0.7240 0.7327; neighbours 1 Ti at 1.76 Å, 1 Ni at 1.84 Å
O ×1 at 0.1304 0.4156 0.7131; neighbours 1 Ni at 1.83 Å, 1 Ti at 1.94 Å
Volume 89.3 Å³ per formula unit, formation energy -5.74 eV per formula unit

### HoCo5Si3
Space group P6_3/m (No. 176), 54 atoms in the conventional cell
Cell: a = 14.635 Å, c = 3.682 Å
Ho ×6 at 0.7070 0.1007 0.7500; neighbours 8 Si at 2.88–3.76 Å, 12 Co at 2.93–3.49 Å, 2 Ho at 3.68 Å
Co ×6 at 0.9007 0.0285 0.7500; neighbours 3 Si at 2.25–2.42 Å, 9 Co at 2.49–2.95 Å, 1 Ho at 3.49 Å
Co ×6 at 0.5870 0.8525 0.7500; neighbours 4 Si at 2.31–2.32 Å, 5 Co at 2.48–2.73 Å, 3 Ho at 2.93–3.15 Å
Co ×6 at 0.9509 0.2182 0.7500; neighbours 4 Si at 2.25–2.31 Å, 5 Co at 2.49–2.82 Å, 3 Ho at 3.03–3.09 Å
Co ×6 at 0.7752 0.3473 0.7500; neighbours 5 Si at 2.25–2.39 Å, 6 Co at 2.59–2.73 Å, 2 Ho at 3.23–3.28 Å
Co ×6 at 0.4593 0.5336 0.7500; neighbours 4 Si at 2.29–2.33 Å, 5 Co at 2.48–2.71 Å, 3 Ho at 3.00–3.15 Å
Si ×6 at 0.9388 0.3695 0.7500; neighbours 7 Co at 2.25–2.33 Å, 3 Ho at 2.88–3.69 Å
Si ×6 at 0.4438 0.6820 0.7500; neighbours 6 Co at 2.29–2.39 Å, 2 Si at 2.63 Å, 2 Ho at 2.88 Å
Si ×6 at 0.7524 0.8697 0.7500; neighbours 7 Co at 2.25–2.42 Å, 3 Ho at 2.92–3.76 Å
Volume 113.8 Å³ per formula unit, formation energy -5.21 eV per formula unit